Crystal structure (calculated, ±0.03 eV/atom)

### LiNdW2O8
Space group P-1 (No. 2), 24 atoms in the conventional cell
Cell: a = 7.040 Å, b = 7.308 Å, c = 7.423 Å, α = 114.39 °, β = 115.58 °, γ = 91.08 °
Li ×2 at 0.2593 0.6753 0.0103; neighbours 4 O at 1.91–2.33 Å
Nd ×2 at 0.1794 0.2853 0.4559; neighbours 8 O at 2.37–2.55 Å
W ×2 at 0.2567 0.2955 0.0271; neighbours 6 O at 1.78–2.14 Å
W ×2 at 0.6449 0.1032 0.2881; neighbours 6 O at 1.75–2.28 Å
O ×2 at 0.1804 0.3640 0.8054; neighbours 1 W at 1.78 Å, 1 Li at 2.04 Å, 1 Nd at 2.41 Å
O ×2 at 0.4456 0.5377 0.2511; neighbours 1 W at 1.80 Å, 1 Li at 2.33 Å, 1 Nd at 2.44 Å
O ×2 at 0.8642 0.0103 0.1990; neighbours 2 W at 1.96–2.03 Å, 1 Nd at 2.37 Å
O ×2 at 0.7074 0.0116 0.4858; neighbours 1 W at 1.75 Å, 1 Nd at 2.46 Å
O ×2 at 0.1785 0.6411 0.5610; neighbours 1 W at 1.81 Å, 2 Nd at 2.39–2.55 Å
O ×2 at 0.4836 0.8263 0.0093; neighbours 1 Li at 1.91 Å, 3 W at 2.02–2.28 Å
O ×2 at 0.0377 0.3048 0.0907; neighbours 1 W at 1.79 Å, 1 Li at 1.92 Å, 1 Nd at 2.52 Å
O ×2 at 0.3825 0.1702 0.2588; neighbours 2 W at 1.86–2.14 Å, 1 Nd at 2.39 Å
Volume 152.3 Å³ per formula unit, formation energy -2.690 eV/atom